## Cd2SO6 polymorphs (computed, machine-learned potential, ±1.4 kcal/mol)

a) C2/c, 121.5 Å³ per formula unit, energy above the lowest 0.0 kcal/mol; a = 6.979 Å, b = 6.975 Å, c = 10.035 Å, β = 95.6 °
   Cd: 6 O at 2.13–2.49 Å
   S: 4 O at 1.47 Å
   O: 0 to 1 S at 1.47 Å, 2 Cd at 2.13–2.49 Å, 0 to 1 O at 1.49 Å

b) C2/c, 126.1 Å³ per formula unit, energy above the lowest 41.4 kcal/mol; a = 11.234 Å, b = 7.848 Å, c = 6.767 Å, β = 122.3 °
   Cd: 6 O at 2.21–2.40 Å
   S: 4 O at 1.47–1.49 Å
   O: 0 to 1 S at 1.47–1.49 Å, 1 to 3 Cd at 2.21–2.40 Å

c) Pc, 117.2 Å³ per formula unit, energy above the lowest 5.0 kcal/mol; a = 10.092 Å, b = 4.577 Å, c = 14.296 Å, β = 134.8 °
   Cd: 5 to 6 O at 2.12–2.61 Å
   S: 4 O at 1.46–1.50 Å
   O: 0 to 1 S at 1.46–1.50 Å, 1 to 4 Cd at 2.12–2.61 Å, 0 to 1 O at 1.49 Å


## Cd2Sb2O7 polymorphs (±7 meV/atom)

a) Fd-3m, 133.6 Å³ per formula unit, energy above the lowest 0 meV/atom
   Cd: 8 O at 2.21–2.56 Å
   Sb: 6 O at 1.96 Å
   O: 2 Sb at 1.96 Å, 2 Cd at 2.56 Å
   O: 4 Cd at 2.21 Å

b) Imma, 133.9 Å³ per formula unit, energy above the lowest 12 meV/atom
   Cd: 4 O at 2.38 Å
   Cd: 6 O at 2.17–2.47 Å
   Sb: 6 O at 1.93 Å
   Sb: 6 O at 1.96–2.00 Å
   O: 2 Sb at 1.94–1.96 Å, 1 Cd at 2.47 Å
   O: 2 Sb at 1.93 Å
   O: 1 Sb at 2.00 Å, 3 Cd at 2.17–2.38 Å


## Cd2SiO4 polymorphs (±5 kJ/mol)

1) Fddd, 85.9 Å³ per formula unit, energy above the lowest 0.0 kJ/mol; a = 5.984 Å, b = 9.754 Å, c = 11.773 Å; origin choice 2
   Cd (0.625, 0.440, 0.625): 6 O at 2.18–2.41 Å
   Si (0.625, 0.125, 0.625): 4 O at 1.63 Å
   O (0.781, 0.230, 0.699): 1 Si at 1.63 Å, 3 Cd at 2.18–2.41 Å

2) Fd-3m, 80.5 Å³ per formula unit, energy above the lowest 84.4 kJ/mol; a = 8.636 Å; origin choice 2
   Cd (0.750, 0.750, 0.500): 6 O at 2.29 Å
   Si (0.375, 0.375, 0.875): 4 O at 1.66 Å
   O (0.486, 0.986, 0.264): 1 Si at 1.66 Å, 3 Cd at 2.29 Å


## Cd2SnO4 polymorphs (±7 meV/atom)

1) Imma, 95.9 Å³ per formula unit, relative energy 27 meV/atom; a = 6.374 Å, b = 6.412 Å, c = 9.387 Å
   Cd (0.000, 0.750, 0.639): 4 O at 2.16–2.23 Å
   Cd (0.750, 0.250, 0.750): 6 O at 2.24–2.35 Å
   Sn (0.500, 0.500, 0.500): 6 O at 2.02–2.12 Å
   O (0.283, 0.750, 0.500): 2 Sn at 2.12 Å, 2 Cd at 2.23–2.35 Å
   O (0.500, 0.990, 0.285): 1 Sn at 2.02 Å, 3 Cd at 2.16–2.24 Å

2) Fd-3m, 95.0 Å³ per formula unit, relative energy 123 meV/atom; a = 9.127 Å; origin choice 2
   Cd (0.500, 0.750, 0.750): 6 O at 2.29 Å
   Sn (0.375, 0.875, 0.375): 4 O at 1.96 Å
   O (0.751, 0.999, 0.999): 1 Sn at 1.96 Å, 3 Cd at 2.29 Å

3) Pbam, 86.8 Å³ per formula unit, relative energy 0 meV/atom; a = 5.544 Å, b = 9.849 Å, c = 3.179 Å
   Cd (0.060, 0.323, 0.500): 6 O at 2.25–2.44 Å
   Sn (0.000, 0.000, 0.000): 6 O at 2.04–2.09 Å
   O (0.138, 0.808, 0.000): 1 Sn at 2.04 Å, 4 Cd at 2.32 Å
   O (0.266, 0.541, 0.500): 2 Sn at 2.09 Å, 2 Cd at 2.25–2.44 Å